## Crystal structure (calculated, machine-learned potential, ±0.07 eV per atom)

ThPt2
Space group I4/mmm (No. 139), 12 atoms in the conventional cell
Cell: a = 4.137 Å, c = 14.384 Å
Th ×4 at 0.0000 0.0000 0.6575; neighbours 9 Pt at 2.94–3.07 Å, 9 Th at 3.95–4.53 Å
Pt ×4 at 0.0000 0.5000 0.5000; neighbours 8 Pt at 2.83–2.92 Å, 4 Th at 3.07 Å
Pt ×4 at 0.0000 0.0000 0.8655; neighbours 4 Pt at 2.83 Å, 5 Th at 2.94–2.99 Å
Volume 61.5 Å³ per formula unit, formation energy -3.50 eV per formula unit